# Crystal structure (calculated, ±0.03 eV per atom)

### Tb2S2O
Space group P2_1/c (No. 14), 20 atoms in the conventional cell
Cell: a = 8.236 Å, b = 6.913 Å, c = 6.834 Å, β = 99.69 °
Tb ×4 at 0.5768 0.6418 0.3164; neighbours 3 O at 2.25–2.29 Å, 4 S at 2.78–3.09 Å
Tb ×4 at 0.1369 0.5557 0.2501; neighbours 1 O at 2.25 Å, 6 S at 2.75–2.91 Å
S ×4 at 0.0779 0.2771 0.5301; neighbours 5 Tb at 2.75–2.91 Å
S ×4 at 0.6794 0.1365 0.5699; neighbours 5 Tb at 2.78–3.09 Å
O ×4 at 0.3830 0.0869 0.8511; neighbours 4 Tb at 2.25–2.29 Å
Volume 95.9 Å³ per formula unit, formation energy -14.74 eV per formula unit